## CHNO polymorphs (computed, ±7 meV/atom)

a) C2/c, 38.8 Å³ per formula unit, energy above the lowest 7 meV/atom
   H: 1 N at 1.02 Å
   H: 1 N at 1.02 Å
   C: 1 O at 1.22 Å, 2 N at 1.37 Å
   C: 1 O at 1.21 Å, 2 N at 1.37 Å
   N: 1 H at 1.02 Å, 2 C at 1.37 Å
   N: 1 H at 1.02 Å, 2 C at 1.37 Å
   O: 1 C at 1.22 Å
   O: 1 C at 1.21 Å
b) C2/c, 38.8 Å³ per formula unit, energy above the lowest 0 meV/atom
   H: 1 N at 1.03 Å
   H: 1 N at 1.02 Å
   C: 1 O at 1.22 Å, 2 N at 1.37 Å
   C: 1 O at 1.22 Å, 2 N at 1.37 Å
   N: 1 H at 1.02 Å, 2 C at 1.37 Å
   N: 1 H at 1.03 Å, 2 C at 1.37 Å
   O: 1 C at 1.22 Å
   O: 1 C at 1.22 Å


## CN polymorphs (±1.3 kJ/mol)

a) P2_1/c, 35.8 Å³ per formula unit, energy above the lowest 114.8 kJ/mol; a = 7.951 Å, b = 5.522 Å, c = 13.814 Å, β = 109.0 °
   C (0.689, 0.935, 0.894): 3 C at 1.41 Å
   C (0.663, 0.170, 0.852): 1 N at 1.16 Å, 1 C at 1.41 Å
   C (0.549, 0.820, 0.917): 1 N at 1.16 Å, 1 C at 1.41 Å
   C (0.856, 0.821, 0.914): 1 N at 1.16 Å, 1 C at 1.41 Å
   N (0.835, 0.750, 0.162): no near neighbours
   N (0.641, 0.363, 0.816): 1 C at 1.16 Å
   N (0.432, 0.731, 0.937): 1 C at 1.16 Å
   N (0.995, 0.734, 0.932): 1 C at 1.16 Å

b) Pbca, 32.8 Å³ per formula unit, energy above the lowest 0.0 kJ/mol; a = 6.108 Å, b = 6.998 Å, c = 6.145 Å
   C (0.093, 0.950, 0.968): 1 N at 1.16 Å, 1 C at 1.38 Å
   N (0.248, 0.868, 0.914): 1 C at 1.16 Å